Relaxed crystal structures (calculated, ±0.03 eV/atom)

### MgMo3S4
Space group P-1 (No. 2), 16 atoms in the conventional cell
Cell: a = 6.538 Å, b = 6.567 Å, c = 6.631 Å, α = 100.02 °, β = 90.73 °, γ = 98.31 °
Mg ×2 at 0.0172 0.2095 0.8985
Mo ×2 at 0.5399 0.2249 0.3963
Mo ×2 at 0.5833 0.4698 0.7684
Mo ×2 at 0.2278 0.4043 0.5445
S ×2 at 0.3613 0.1388 0.7132
S ×2 at 0.8534 0.2925 0.5991
S ×2 at 0.2020 0.1716 0.2108
S ×2 at 0.7320 0.3735 0.1129
Volume 138.6 Å³ per formula unit, formation energy -0.959 eV/atom

### MgScMoS4
Space group Imma (No. 74), 28 atoms in the conventional cell
Cell: a = 7.399 Å, b = 7.449 Å, c = 10.443 Å
Mg ×4 at 0.5000 0.7500 0.6237
Sc ×4 at 0.0000 0.5000 0.5000
Mo ×4 at 0.2500 0.2500 0.7500
S ×8 at 0.5000 0.4788 0.7543
S ×8 at 0.7641 0.2500 0.5105
Volume 143.9 Å³ per formula unit, formation energy -1.432 eV/atom

### MgMo3Se4S2
Space group Cm (No. 8), 20 atoms in the conventional cell
Cell: a = 5.608 Å, b = 3.238 Å, c = 32.593 Å, β = 92.19 °
Mg ×2 at 0.3169 0.5000 0.2424
Mo ×2 at 0.4473 0.0000 0.1035
Mo ×2 at 0.3860 0.5000 0.5640
Mo ×2 at 0.1800 0.0000 0.3715
Se ×2 at 0.2691 0.5000 0.0520
Se ×2 at 0.2079 0.0000 0.5124
Se ×2 at 0.2922 0.5000 0.1553
Se ×2 at 0.2308 0.0000 0.6154
S ×2 at 0.3570 0.5000 0.4185
S ×2 at 0.3361 0.5000 0.3243
Volume 295.7 Å³ per formula unit, formation energy -0.703 eV/atom

### MgMo3Se4S2
Space group Amm2 (No. 38), 20 atoms in the conventional cell
Cell: a = 21.593 Å, b = 3.233 Å, c = 5.599 Å
Mg ×2 at 0.0000 0.0000 0.2995
Mo ×4 at 0.7907 0.0000 0.6354
Mo ×2 at 0.5000 0.0000 0.3038
Se ×4 at 0.8688 0.0000 0.3023
Se ×4 at 0.2872 0.0000 0.3018
S ×4 at 0.4287 0.0000 0.6369
Volume 195.4 Å³ per formula unit, formation energy -0.723 eV/atom